## Relaxed crystal structures (computed, from a machine-learned potential, ±5 kJ/mol per atom)

NdH12P3O15
Space group P2_1/c (No. 14), 124 atoms in the conventional cell
Cell: a = 8.618 Å, b = 11.485 Å, c = 12.200 Å, β = 92.19 °
Nd ×4 at 0.3248 0.1081 0.8057; neighbours 9 O at 2.42–2.60 Å
P ×4 at 0.6000 0.9191 0.6615; neighbours 4 O at 1.48–1.62 Å
P ×4 at 0.5626 0.7894 0.4588; neighbours 5 O at 1.51–1.73 Å
P ×4 at 0.6746 0.1511 0.7270; neighbours 4 O at 1.47–1.60 Å
H ×4 at 0.0396 0.1368 0.9441; neighbours 1 O at 0.98 Å
H ×4 at 0.9657 0.1747 0.8271; neighbours 1 O at 0.97 Å
H ×4 at 0.6211 0.2302 0.9337; neighbours 1 O at 0.98 Å
H ×4 at 0.1885 0.1501 0.5609; neighbours 1 O at 0.98 Å
H ×4 at 0.3093 0.8713 0.9435; neighbours 1 O at 0.97 Å
H ×4 at 0.2553 0.9788 0.0100; neighbours 1 O at 0.97 Å
H ×4 at 0.1659 0.8804 0.7521; neighbours 1 O at 0.98 Å
H ×4 at 0.0907 0.9524 0.6589; neighbours 1 O at 0.97 Å
H ×4 at 0.0758 0.3307 0.9113; neighbours 1 O at 0.97 Å
H ×4 at 0.1153 0.4614 0.9308; neighbours 1 O at 0.97 Å
H ×4 at 0.9771 0.9285 0.8587; neighbours 1 O at 0.97 Å
H ×4 at 0.1699 0.1416 0.1157; neighbours 1 O at 0.97 Å
O ×4 at 0.4503 0.9500 0.7103; neighbours 1 P at 1.48 Å, 1 Nd at 2.43 Å
O ×4 at 0.6899 0.8185 0.7066; neighbours 1 P at 1.49 Å, 1 Nd at 2.42 Å
O ×4 at 0.5862 0.9068 0.5326; neighbours 2 P at 1.58–1.63 Å
O ×4 at 0.7253 0.8292 0.3887; neighbours 1 H at 0.98 Å, 1 P at 1.73 Å, 1 Nd at 2.50 Å
O ×4 at 0.6327 0.6806 0.5094; neighbours 1 P at 1.51 Å, 1 Nd at 2.42 Å
O ×4 at 0.4836 0.8069 0.3336; neighbours 2 P at 1.60–1.66 Å, 1 Nd at 2.60 Å
O ×4 at 0.8107 0.2280 0.7215; neighbours 1 P at 1.47 Å
O ×4 at 0.6127 0.1238 0.8377; neighbours 1 P at 1.50 Å, 1 Nd at 2.50 Å
O ×4 at 0.7132 0.0313 0.6669; neighbours 2 P at 1.60–1.62 Å
O ×4 at 0.0609 0.1705 0.8725; neighbours 2 H at 0.97 Å, 1 Nd at 2.55 Å
O ×4 at 0.6190 0.2295 0.5043; neighbours 1 H at 0.98 Å, 1 P at 1.66 Å
O ×4 at 0.2759 0.9521 0.9367; neighbours 2 H at 0.97 Å, 1 Nd at 2.45 Å
O ×4 at 0.1259 0.9585 0.7352; neighbours 2 H at 0.97 Å, 1 Nd at 2.55 Å
O ×4 at 0.0512 0.3983 0.9557; neighbours 2 H at 0.97 Å
O ×4 at 0.9034 0.9144 0.9150; neighbours 2 H at 0.97 Å
Volume 301.7 Å³ per formula unit, formation energy -5295 kJ/mol

Pb2WO5
Space group C2/m (No. 12), 32 atoms in the conventional cell
Cell: a = 14.176 Å, b = 5.764 Å, c = 7.285 Å, β = 113.89 °
Pb ×4 at 0.0110 0.5000 0.7552; neighbours 5 O at 2.29–2.58 Å
Pb ×4 at 0.1361 0.0000 0.6172; neighbours 5 O at 2.29–2.85 Å
W ×4 at 0.3322 0.5000 0.8382; neighbours 4 O at 1.77–1.80 Å
O ×4 at 0.5000 0.7534 0.5000; neighbours 4 Pb at 2.29 Å
O ×4 at 0.2014 0.5000 0.8089; neighbours 1 W at 1.78 Å, 1 Pb at 2.56 Å
O ×8 at 0.1467 0.2461 0.2862; neighbours 1 W at 1.77 Å, 2 Pb at 2.58–2.85 Å
O ×4 at 0.4160 0.5000 0.1011; neighbours 1 W at 1.80 Å, 1 Pb at 2.45 Å
Volume 136.1 Å³ per formula unit, formation energy -1344 kJ/mol

CaMg5CP3O16
Space group P-1 (No. 2), 52 atoms in the conventional cell
Cell: a = 6.281 Å, b = 8.702 Å, c = 10.757 Å, α = 95.34 °, β = 100.74 °, γ = 93.45 °
Ca ×2 at 0.8750 0.6815 0.9351; neighbours 8 O at 2.30–2.73 Å
Mg ×2 at 0.3111 0.0361 0.8997; neighbours 6 O at 2.02–2.12 Å
Mg ×2 at 0.6528 0.4731 0.3815; neighbours 6 O at 2.00–2.21 Å
Mg ×2 at 0.0830 0.8194 0.6699; neighbours 6 O at 2.03–2.17 Å
Mg ×2 at 0.5904 0.3504 0.8193; neighbours 6 O at 2.03–2.16 Å
Mg ×2 at 0.6752 0.1281 0.5533; neighbours 5 O at 1.98–2.03 Å
P ×2 at 0.1993 0.9693 0.1680; neighbours 4 O at 1.53–1.55 Å
P ×2 at 0.7846 0.8422 0.3903; neighbours 4 O at 1.53 Å
P ×2 at 0.3707 0.6693 0.9235; neighbours 4 O at 1.53–1.56 Å
C ×2 at 0.8522 0.5176 0.6620; neighbours 3 O at 1.28 Å
O ×2 at 0.3676 0.0040 0.0859; neighbours 1 P at 1.53 Å, 2 Mg at 2.02–2.05 Å
O ×2 at 0.9890 0.8892 0.0856; neighbours 1 P at 1.53 Å, 1 Mg at 2.06 Å, 1 Ca at 2.30 Å
O ×2 at 0.1576 0.1241 0.2359; neighbours 1 P at 1.53 Å, 1 Mg at 2.03 Å, 1 Ca at 2.60 Å
O ×2 at 0.2973 0.8529 0.2591; neighbours 1 P at 1.55 Å, 2 Mg at 1.98–2.11 Å
O ×2 at 0.0122 0.8233 0.4653; neighbours 1 P at 1.53 Å, 2 Mg at 2.03–2.17 Å
O ×2 at 0.6514 0.9077 0.4851; neighbours 1 P at 1.53 Å, 2 Mg at 1.98–2.02 Å
O ×2 at 0.7934 0.9547 0.2899; neighbours 1 P at 1.53 Å, 2 Mg at 2.03 Å
O ×2 at 0.6706 0.6859 0.3263; neighbours 1 P at 1.54 Å, 2 Mg at 2.00–2.03 Å
O ×2 at 0.5606 0.7340 0.0345; neighbours 1 P at 1.56 Å, 2 Mg at 2.12–2.15 Å, 1 Ca at 2.46 Å
O ×2 at 0.2406 0.7937 0.8606; neighbours 1 P at 1.53 Å, 2 Mg at 2.12–2.14 Å, 1 Ca at 2.73 Å
O ×2 at 0.4700 0.5730 0.8255; neighbours 1 P at 1.53 Å, 2 Mg at 2.12–2.21 Å, 1 Ca at 2.67 Å
O ×2 at 0.2199 0.5769 0.9931; neighbours 1 P at 1.55 Å, 1 Mg at 2.16 Å, 2 Ca at 2.40–2.52 Å
O ×2 at 0.6498 0.2467 0.4006; neighbours 3 Mg at 2.00–2.06 Å
O ×2 at 0.8480 0.4744 0.7717; neighbours 1 C at 1.28 Å, 1 Mg at 2.06 Å, 1 Ca at 2.37 Å
O ×2 at 0.0280 0.5808 0.6381; neighbours 1 C at 1.28 Å, 2 Mg at 2.07–2.13 Å
O ×2 at 0.6768 0.5025 0.5777; neighbours 1 C at 1.28 Å, 2 Mg at 2.08–2.21 Å
Volume 286.6 Å³ per formula unit, formation energy -7060 kJ/mol

Y10U4O27
Space group P1 (No. 1), 41 atoms in the conventional cell
Cell: a = 6.475 Å, b = 6.522 Å, c = 12.933 Å, α = 98.96 °, β = 99.14 °, γ = 99.65 °
Y ×1 at 0.6965 0.8499 0.2109; neighbours 8 O at 2.29–2.40 Å
Y ×1 at 0.1401 0.5690 0.1412; neighbours 8 O at 2.30–2.45 Å
Y ×1 at 0.7030 0.8571 0.7128; neighbours 8 O at 2.22–2.65 Å
Y ×1 at 0.4222 0.7040 0.4302; neighbours 8 O at 2.27–2.61 Å
Y ×1 at 0.1469 0.6076 0.6484; neighbours 7 O at 2.19–2.38 Å
Y ×1 at 0.5709 0.2870 0.0723; neighbours 8 O at 2.28–2.37 Å
Y ×1 at 0.6086 0.3060 0.5775; neighbours 7 O at 2.19–2.42 Å
Y ×1 at 0.2857 0.1315 0.2826; neighbours 8 O at 2.21–2.57 Å
Y ×1 at 0.8551 0.4248 0.8494; neighbours 8 O at 2.29–2.41 Å
Y ×1 at 0.3012 0.1471 0.8001; neighbours 7 O at 2.24–2.35 Å
U ×1 at 0.9841 0.9869 0.4908; neighbours 7 O at 2.05–2.26 Å
U ×1 at 0.9972 0.0076 0.0009; neighbours 8 O at 2.07–2.37 Å
U ×1 at 0.4277 0.7034 0.9278; neighbours 8 O at 2.11–2.34 Å
U ×1 at 0.8516 0.4228 0.3490; neighbours 8 O at 2.06–2.48 Å
O ×1 at 0.0222 0.8972 0.1430; neighbours 1 U at 2.07 Å, 3 Y at 2.39–2.41 Å
O ×1 at 0.6695 0.9585 0.0438; neighbours 2 U at 2.25 Å, 2 Y at 2.33–2.37 Å
O ×1 at 0.0712 0.9521 0.6491; neighbours 1 U at 2.09 Å, 3 Y at 2.31–2.65 Å
O ×1 at 0.3757 0.8176 0.2723; neighbours 4 Y at 2.21–2.33 Å
O ×1 at 0.6910 0.9576 0.5408; neighbours 1 U at 2.09 Å, 3 Y at 2.31–2.41 Å
O ×1 at 0.0771 0.6775 0.4748; neighbours 2 U at 2.19–2.26 Å, 2 Y at 2.35–2.38 Å
O ×1 at 0.4563 0.6149 0.0790; neighbours 1 U at 2.11 Å, 3 Y at 2.29–2.37 Å
O ×1 at 0.3956 0.8215 0.7839; neighbours 1 U at 2.12 Å, 3 Y at 2.28–2.31 Å
O ×1 at 0.7473 0.7317 0.3709; neighbours 2 U at 2.22–2.26 Å, 2 Y at 2.31–2.34 Å
O ×1 at 0.8210 0.5351 0.2010; neighbours 1 U at 2.15 Å, 3 Y at 2.31–2.33 Å
O ×1 at 0.1120 0.6812 0.9718; neighbours 2 U at 2.20–2.37 Å, 2 Y at 2.34–2.40 Å
O ×1 at 0.4476 0.5896 0.5892; neighbours 4 Y at 2.22–2.38 Å
O ×1 at 0.7418 0.7498 0.8837; neighbours 2 U at 2.18–2.31 Å, 2 Y at 2.36–2.41 Å
O ×1 at 0.1506 0.4449 0.3113; neighbours 1 U at 2.06 Å, 3 Y at 2.35–2.45 Å
O ×1 at 0.8354 0.5628 0.6964; neighbours 4 Y at 2.19–2.29 Å
O ×1 at 0.2457 0.2473 0.1251; neighbours 3 Y at 2.27–2.30 Å, 1 U at 2.27 Å
O ×1 at 0.5674 0.3830 0.4068; neighbours 1 U at 2.09 Å, 3 Y at 2.32–2.43 Å
O ×1 at 0.8991 0.3040 0.0173; neighbours 1 U at 2.12 Å, 3 Y at 2.33–2.41 Å
O ×1 at 0.1954 0.4569 0.7985; neighbours 3 Y at 2.24–2.38 Å, 1 U at 2.28 Å
O ×1 at 0.6259 0.1856 0.2350; neighbours 1 U at 2.13 Å, 3 Y at 2.29–2.37 Å
O ×1 at 0.5375 0.4061 0.9149; neighbours 1 U at 2.17 Å, 3 Y at 2.24–2.34 Å
O ×1 at 0.9407 0.3096 0.5225; neighbours 2 U at 2.15–2.48 Å, 2 Y at 2.37 Å
O ×1 at 0.2952 0.0614 0.4736; neighbours 1 U at 2.05 Å, 3 Y at 2.42–2.61 Å
O ×1 at 0.5930 0.1812 0.7247; neighbours 4 Y at 2.19–2.33 Å
O ×1 at 0.9514 0.0873 0.3404; neighbours 2 U at 2.14–2.37 Å, 2 Y at 2.32–2.39 Å
O ×1 at 0.3144 0.0274 0.9550; neighbours 2 U at 2.22–2.34 Å, 2 Y at 2.26–2.32 Å
O ×1 at 0.9643 0.0884 0.8488; neighbours 1 U at 2.10 Å, 3 Y at 2.35–2.41 Å
Volume 522.1 Å³ per formula unit, formation energy -15061 kJ/mol

Lu2MnSe4
Space group Fd-3m (No. 227), 56 atoms in the conventional cell, origin choice 2
Cell: a = 11.384 Å
Lu ×16 at 0.5000 0.7500 0.2500; neighbours 6 Se at 2.79 Å
Mn ×8 at 0.1250 0.6250 0.1250; neighbours 4 Se at 2.56 Å
Se ×32 at 0.2550 0.9950 0.4950; neighbours 1 Mn at 2.56 Å, 3 Lu at 2.79 Å
Volume 184.4 Å³ per formula unit, formation energy -1209 kJ/mol
Same arrangement of atoms: Cr2AgTe4, LiTi2S4, CdGd2O4, CdIn2Se4

Li4Ni5SnP6O24
Space group P1 (No. 1), 40 atoms in the conventional cell
Cell: a = 8.265 Å, b = 8.285 Å, c = 8.504 Å, α = 61.37 °, β = 61.17 °, γ = 63.31 °
Li ×1 at 0.7333 0.1515 0.3647; neighbours 5 O at 1.94–2.16 Å
Li ×1 at 0.2876 0.8455 0.6280; neighbours 5 O at 1.93–2.25 Å
Li ×1 at 0.5779 0.2588 0.8891; neighbours 5 O at 1.95–2.41 Å
Li ×1 at 0.9866 0.5702 0.3147; neighbours 5 O at 1.97–2.46 Å
Ni ×1 at 0.0173 0.9980 0.0093; neighbours 5 O at 1.99–2.27 Å
Ni ×1 at 0.3664 0.3552 0.3487; neighbours 6 O at 2.03–2.10 Å
Ni ×1 at 0.5002 0.5060 0.4837; neighbours 6 O at 1.99–2.36 Å
Ni ×1 at 0.1383 0.1562 0.1476; neighbours 6 O at 1.99–2.13 Å
Ni ×1 at 0.6403 0.6306 0.6653; neighbours 5 O at 1.99–2.13 Å
Sn ×1 at 0.8596 0.8473 0.8513; neighbours 6 O at 1.94–2.09 Å
P ×1 at 0.0716 0.7439 0.4530; neighbours 4 O at 1.52–1.56 Å
P ×1 at 0.4455 0.0464 0.7467; neighbours 4 O at 1.52–1.54 Å
P ×1 at 0.7494 0.4294 0.0338; neighbours 4 O at 1.51–1.54 Å
P ×1 at 0.2346 0.5598 0.9722; neighbours 4 O at 1.50–1.61 Å
P ×1 at 0.5504 0.9648 0.2452; neighbours 4 O at 1.51–1.60 Å
P ×1 at 0.9263 0.2531 0.5362; neighbours 4 O at 1.50–1.57 Å
O ×1 at 0.4660 0.8828 0.6982; neighbours 1 P at 1.52 Å, 1 Ni at 2.00 Å, 1 Li at 2.02 Å
O ×1 at 0.6688 0.4263 0.9094; neighbours 1 P at 1.51 Å, 1 Li at 1.95 Å, 1 Ni at 1.99 Å
O ×1 at 0.8938 0.6905 0.5064; neighbours 1 P at 1.52 Å, 1 Li at 1.97 Å, 1 Ni at 2.01 Å
O ×1 at 0.0957 0.8950 0.2524; neighbours 1 P at 1.54 Å, 2 Ni at 2.03–2.13 Å
O ×1 at 0.0547 0.8187 0.5983; neighbours 1 P at 1.56 Å, 1 Sn at 2.02 Å, 1 Li at 2.17 Å
O ×1 at 0.2508 0.5717 0.4543; neighbours 1 P at 1.53 Å, 2 Ni at 1.99–2.03 Å
O ×1 at 0.2471 0.0940 0.8936; neighbours 1 P at 1.52 Å, 2 Ni at 2.00–2.13 Å
O ×1 at 0.4765 0.2284 0.5718; neighbours 1 P at 1.54 Å, 1 Li at 2.07 Å, 2 Ni at 2.10–2.12 Å
O ×1 at 0.1057 0.4342 0.0642; neighbours 1 P at 1.50 Å, 1 Ni at 1.99 Å, 1 Li at 2.46 Å
O ×1 at 0.6057 0.4503 0.2277; neighbours 1 P at 1.54 Å, 2 Ni at 2.06–2.12 Å, 1 Li at 2.16 Å
O ×1 at 0.1077 0.7785 0.9037; neighbours 1 P at 1.61 Å, 1 Li at 2.04 Å, 1 Sn at 2.08 Å, 1 Ni at 2.09 Å
O ×1 at 0.4131 0.0786 0.1345; neighbours 1 P at 1.51 Å, 1 Ni at 2.02 Å, 1 Li at 2.13 Å
O ×1 at 0.6054 0.9936 0.8223; neighbours 1 P at 1.54 Å, 1 Sn at 1.97 Å, 1 Li at 2.41 Å
O ×1 at 0.8985 0.2327 0.0811; neighbours 1 P at 1.54 Å, 2 Ni at 1.99–2.06 Å, 1 Li at 2.06 Å
O ×1 at 0.3950 0.5318 0.7845; neighbours 1 P at 1.55 Å, 2 Li at 2.12–2.25 Å, 2 Ni at 2.13–2.36 Å
O ×1 at 0.8358 0.5977 0.9193; neighbours 1 P at 1.52 Å, 1 Sn at 1.94 Å
O ×1 at 0.5005 0.7839 0.4113; neighbours 1 P at 1.54 Å, 1 Li at 1.93 Å, 1 Ni at 2.08 Å
O ×1 at 0.7628 0.8926 0.1075; neighbours 1 P at 1.60 Å, 1 Sn at 2.09 Å, 1 Ni at 2.27 Å
O ×1 at 0.7464 0.4329 0.5383; neighbours 1 P at 1.56 Å, 2 Ni at 2.03–2.06 Å, 1 Li at 2.27 Å
O ×1 at 0.9311 0.1688 0.4114; neighbours 1 P at 1.50 Å, 1 Li at 1.94 Å, 1 Ni at 2.08 Å
O ×1 at 0.8948 0.1148 0.7488; neighbours 1 P at 1.57 Å, 1 Sn at 2.06 Å, 1 Li at 2.29 Å
O ×1 at 0.1044 0.3099 0.4661; neighbours 1 P at 1.50 Å, 1 Li at 1.98 Å, 1 Ni at 2.03 Å
O ×1 at 0.2917 0.5542 0.1181; neighbours 1 P at 1.50 Å, 1 Ni at 2.03 Å, 1 Li at 2.24 Å
O ×1 at 0.5627 0.0984 0.3101; neighbours 1 P at 1.51 Å, 1 Li at 1.94 Å, 1 Ni at 2.08 Å
Volume 429.5 Å³ per formula unit, formation energy -8453 kJ/mol